Crystal structure (calculated, ±0.05 eV/atom)

### LaPdSi
Space group P2_1/c (No. 14), 24 atoms in the conventional cell
Cell: a = 10.850 Å, b = 5.929 Å, c = 7.908 Å, β = 92.34 °
La ×4 at 0.3598 0.6365 0.4712; neighbours 7 Pd at 2.97–3.50 Å, 5 Si at 3.06–3.45 Å, 6 La at 3.46–4.18 Å
La ×4 at 0.1312 0.1299 0.3282; neighbours 5 Pd at 3.12–3.43 Å, 7 Si at 3.18–3.36 Å, 8 La at 3.97–4.30 Å
Si ×4 at 0.9222 0.1299 0.0337; neighbours 1 Si at 2.36 Å, 2 Pd at 2.47–2.51 Å, 6 La at 3.06–3.28 Å
Si ×4 at 0.3585 0.3580 0.1290; neighbours 4 Pd at 2.44–2.58 Å, 6 La at 3.17–3.45 Å
Pd ×4 at 0.4466 0.0981 0.3408; neighbours 3 Si at 2.44–2.55 Å, 1 Pd at 2.97 Å, 6 La at 2.97–3.50 Å
Pd ×4 at 0.8295 0.1110 0.3195; neighbours 3 Si at 2.47–2.58 Å, 6 La at 3.02–3.32 Å
Volume 63.5 Å³ per formula unit, formation energy -0.953 eV/atom